## Relaxed crystal structures (computed, ±1.2 kcal/mol per atom)

### KB6H6
Space group Fm-3 (No. 202), 104 atoms in the conventional cell
Cell: a = 10.449 Å
K ×8 at 0.2500 0.2500 0.7500
B ×48 at 0.9156 0.5000 0.3625
H ×48 at 0.1427 0.5000 0.2642
Volume 142.6 Å³ per formula unit, formation energy -114 kcal/mol

### K2MgB4H16
Space group P2_1/c (No. 14), 92 atoms in the conventional cell
Cell: a = 8.082 Å, b = 9.711 Å, c = 12.967 Å, β = 113.97 °
K ×4 at 0.7319 0.6411 0.9519
K ×4 at 0.9966 0.9975 0.8061
Mg ×4 at 0.6301 0.2871 0.4146
B ×4 at 0.6926 0.7262 0.6927
B ×4 at 0.1362 0.8226 0.6305
B ×4 at 0.3052 0.0306 0.0818
B ×4 at 0.6899 0.3596 0.0759
H ×4 at 0.6269 0.6555 0.6069
H ×4 at 0.8100 0.6604 0.7653
H ×4 at 0.5784 0.7550 0.7292
H ×4 at 0.7473 0.8328 0.6700
H ×4 at 0.0691 0.9336 0.5945
H ×4 at 0.0777 0.7731 0.6945
H ×4 at 0.2997 0.8393 0.6826
H ×4 at 0.1014 0.7442 0.5497
H ×4 at 0.3030 0.9631 0.0010
H ×4 at 0.3314 0.9558 0.1638
H ×4 at 0.1572 0.0843 0.0532
H ×4 at 0.4286 0.1111 0.1070
H ×4 at 0.8298 0.4208 0.0957
H ×4 at 0.6227 0.3868 0.1413
H ×4 at 0.7220 0.2357 0.0827
H ×4 at 0.5819 0.3902 0.9797
Volume 232.5 Å³ per formula unit, formation energy -183 kcal/mol

### KMg2H19B12O30
Space group Cc (No. 9), 256 atoms in the conventional cell
Cell: a = 18.497 Å, b = 8.385 Å, c = 14.564 Å, β = 100.00 °
K: neighbours 10 O at 2.90–3.51 Å
Mg: neighbours 6 O at 2.05–2.14 Å
B: neighbours 3 to 4 O at 1.34–1.52 Å
H: neighbours 1 O at 0.97–1.07 Å
O: neighbours 0 to 2 B at 1.34–1.52 Å, 0 to 2 H at 0.97–1.07 Å, 0 to 1 K at 2.90–3.51 Å, 0 to 1 Mg at 2.05–2.14 Å
Volume 556.1 Å³ per formula unit, formation energy -3052 kcal/mol

### K2MnB4H16
Space group P2_1/c (No. 14), 92 atoms in the conventional cell
Cell: a = 8.102 Å, b = 9.770 Å, c = 12.983 Å, β = 113.98 °
K ×4 at 0.7683 0.1406 0.5471
K ×4 at 0.5020 0.9994 0.1920
Mn ×4 at 0.1287 0.2869 0.4135
B ×4 at 0.6361 0.8241 0.6321
B ×4 at 0.8029 0.2279 0.8052
B ×4 at 0.1898 0.1392 0.5765
B ×4 at 0.1938 0.9681 0.9185
H ×4 at 0.5994 0.7435 0.5525
H ×4 at 0.8005 0.8403 0.6833
H ×4 at 0.5795 0.7777 0.6978
H ×4 at 0.5701 0.9342 0.5945
H ×4 at 0.6860 0.1633 0.7319
H ×4 at 0.7495 0.3347 0.8270
H ×4 at 0.9193 0.2548 0.7697
H ×4 at 0.8661 0.1571 0.8912
H ×4 at 0.0804 0.1079 0.4806
H ×4 at 0.3290 0.0779 0.5964
H ×4 at 0.1236 0.1149 0.6427
H ×4 at 0.2226 0.2630 0.5820
H ×4 at 0.1686 0.0415 0.8358
H ×4 at 0.1923 0.0366 0.9982
H ×4 at 0.3425 0.9159 0.9493
H ×4 at 0.0713 0.8873 0.8932
Volume 234.7 Å³ per formula unit, formation energy -151 kcal/mol

### KMnH2BP2O9
Space group P2_1/c (No. 14), 64 atoms in the conventional cell
Cell: a = 6.641 Å, b = 11.934 Å, c = 9.768 Å, β = 109.23 °
K ×4 at 0.6489 0.6685 0.6144
Mn ×4 at 0.8931 0.9169 0.5931
B ×4 at 0.7738 0.0360 0.8466
P ×4 at 0.9959 0.8335 0.9325
P ×4 at 0.4350 0.9288 0.6686
H ×4 at 0.8765 0.1284 0.7100
H ×4 at 0.2756 0.8249 0.7840
O ×4 at 0.0359 0.8170 0.7894
O ×4 at 0.5710 0.8859 0.5844
O ×4 at 0.9047 0.0553 0.7546
O ×4 at 0.9096 0.7694 0.4803
O ×4 at 0.2096 0.9656 0.5831
O ×4 at 0.8320 0.9288 0.9217
O ×4 at 0.7909 0.1267 0.9521
O ×4 at 0.5444 0.0314 0.7633
O ×4 at 0.4196 0.8326 0.7751
Volume 182.7 Å³ per formula unit, formation energy -863 kcal/mol

### KNaB2H8
Space group R3 (No. 146), 36 atoms in the conventional cell
Cell: a = 4.470 Å, c = 21.843 Å
K ×3 at 0.3333 0.6667 0.0189
Na ×3 at 0.6667 0.3333 0.1896
B ×3 at 0.3333 0.6667 0.2600
B ×3 at 0.0000 0.0000 0.1027
H ×9 at 0.7318 0.9790 0.1205
H ×3 at 0.3333 0.6667 0.2043
H ×9 at 0.0367 0.5170 0.2790
H ×3 at 0.0000 0.0000 0.0467
Volume 126.0 Å³ per formula unit, formation energy -110 kcal/mol